# Sm5Ga3 polymorphs (computed, ±1.2 kcal/mol)

1) I4/mcm, 210.5 Å³ per formula unit, energy above the lowest 0.3 kcal/mol; a = 7.756 Å, c = 13.995 Å
   Sm (0.500, 0.500, 0.000): 6 Ga at 3.09–3.50 Å, 8 Sm at 3.56 Å
   Sm (0.671, 0.171, 0.350): 5 Ga at 3.10–3.20 Å, 11 Sm at 3.30–4.19 Å
   Ga (0.000, 0.000, 0.250): 10 Sm at 3.20–3.50 Å
   Ga (0.380, 0.880, 0.000): 1 Ga at 2.63 Å, 8 Sm at 3.09–3.11 Å
2) P4/ncc, 210.8 Å³ per formula unit, energy above the lowest 0.0 kcal/mol; a = 7.739 Å, c = 14.081 Å; origin choice 2
   Sm (0.589, 0.069, 0.899): 5 Ga at 3.06–3.27 Å, 11 Sm at 3.34–4.20 Å
   Sm (0.750, 0.750, 0.230): 6 Ga at 3.09–3.87 Å, 8 Sm at 3.48–3.65 Å
   Ga (0.129, 0.629, 0.750): 1 Ga at 2.64 Å, 8 Sm at 3.06–3.15 Å
   Ga (0.250, 0.250, 0.996): 10 Sm at 3.14–3.87 Å

---

# SmAg3 polymorphs (±3 kJ/mol)

1) P6_3/mmc, 84.0 Å³ per formula unit, energy above the lowest 0.4 kJ/mol
   Sm: 12 Ag at 3.13–3.19 Å, 8 Sm at 4.39–4.79 Å
   Ag: 8 Ag at 2.88–3.48 Å, 4 Sm at 3.13–3.19 Å
2) Fm-3m, 82.7 Å³ per formula unit, energy above the lowest 0.0 kJ/mol
   Sm: 14 Ag at 2.99–3.46 Å, 12 Sm at 4.89 Å
   Ag: 10 Ag at 2.99–3.46 Å, 4 Sm at 2.99 Å
   Ag: 8 Ag at 2.99 Å, 6 Sm at 3.46 Å